# Crystal structure (computed, machine-learned potential, ±1.2 kcal/mol per atom)

Cs3Hg
Space group Cm (No. 8), 8 atoms in the conventional cell
Cell: a = 9.059 Å, b = 9.061 Å, c = 6.387 Å, β = 90.01 °
Cs ×4 at 0.2507 0.2501 0.4992; neighbours 4 Hg at 4.50–4.54 Å, 8 Cs at 4.52 Å
Cs ×2 at 0.5006 0.0000 0.9995; neighbours 4 Hg at 4.52–4.54 Å, 8 Cs at 4.52 Å
Hg ×2 at 0.9992 0.0000 0.0019; neighbours 12 Cs at 4.50–4.54 Å
Volume 262.1 Å³ per formula unit, formation energy 2 kcal/mol